Polymorphs of Hg8Br3O4 (calculated, ±10 kJ/mol)

a) P2_1/c, 360.4 Å³ per formula unit, energy above the lowest 469.7 kJ/mol; a = 7.204 Å, b = 6.232 Å, c = 32.428 Å, β = 98.1 °
   Hg: 0 to 3 O at 2.01–2.68 Å, 0 to 2 Br at 2.53–3.30 Å, 0 to 2 Hg at 2.56–2.65 Å
   Br: 0 to 1 O at 1.83 Å, 0 to 4 Hg at 2.53–3.30 Å
   O: 1 to 4 Hg at 2.01–2.68 Å, 0 to 1 Br at 1.83 Å, 0 to 1 O at 1.47 Å
b) P2_1/c, 331.2 Å³ per formula unit, energy above the lowest 0.0 kJ/mol; a = 6.837 Å, b = 6.261 Å, c = 31.131 Å, β = 96.1 °
   Hg: 1 to 4 O at 2.02–2.56 Å, 0 to 1 Hg at 2.53–2.55 Å, 1 to 4 Br at 3.02–3.42 Å
   Br: 6 to 7 Hg at 3.02–3.42 Å
   O: 4 Hg at 2.02–2.56 Å
c) P2_1/c, 346.9 Å³ per formula unit, energy above the lowest 468.7 kJ/mol; a = 6.842 Å, b = 6.194 Å, c = 32.810 Å, β = 93.5 °
   Hg: 0 to 3 O at 2.03–2.76 Å, 0 to 2 Br at 2.54–3.45 Å, 0 to 2 Hg at 2.56–2.65 Å
   Br: 0 to 1 O at 1.83 Å, 0 to 5 Hg at 2.54–3.45 Å
   O: 2 to 4 Hg at 2.03–2.76 Å, 0 to 1 Br at 1.83 Å, 0 to 1 O at 1.48 Å
d) P2_1/c, 350.4 Å³ per formula unit, energy above the lowest 103.8 kJ/mol; a = 6.696 Å, b = 6.208 Å, c = 33.820 Å, β = 94.5 °
   Hg: 1 to 3 O at 2.02–2.74 Å, 1 to 3 Br at 2.61–3.31 Å, 0 to 1 Hg at 2.56 Å
   Br: 3 to 6 Hg at 2.61–3.31 Å
   O: 4 Hg at 2.02–2.74 Å